Relaxed crystal structures (computed, from a machine-learned potential, ±0.05 eV per atom)

Dy3Pt23Si11
Space group Fm-3m (No. 225), 296 atoms in the conventional cell
Cell: a = 16.772 Å
Dy ×24 at 0.2500 0.2500 0.5000; neighbours 12 Pt at 3.11–3.50 Å, 4 Si at 3.42 Å
Si ×24 at 0.0000 0.5000 0.8283; neighbours 8 Pt at 2.42–2.46 Å
Si ×32 at 0.6652 0.1652 0.8348; neighbours 7 Pt at 2.40–2.48 Å, 3 Dy at 3.42 Å
Si ×32 at 0.8935 0.3935 0.6065; neighbours 7 Pt at 2.43–2.54 Å
Pt ×32 at 0.5827 0.0827 0.9173; neighbours 4 Si at 2.40–2.46 Å, 6 Pt at 2.77–2.84 Å
Pt ×32 at 0.8081 0.3081 0.6919; neighbours 4 Si at 2.48 Å, 6 Pt at 2.71–2.76 Å, 3 Dy at 3.50 Å
Pt ×24 at 0.0000 0.5000 0.6241; neighbours 4 Si at 2.54 Å, 8 Pt at 2.89–2.94 Å
Pt ×96 at 0.7522 0.0848 0.9152; neighbours 3 Si at 2.40–2.43 Å, 5 Pt at 2.71–2.89 Å, 2 Dy at 3.11 Å
Volume 589.7 Å³ per formula unit, formation energy -30.84 eV per formula unit
Same arrangement of atoms: Tm3Pt23Si11, Er3Pt23Si11, Ho3Pt23Si11

VIr
Space group Cmcm (No. 63), 16 atoms in the conventional cell
Cell: a = 7.009 Å, b = 7.734 Å, c = 4.028 Å
V ×4 at 0.0000 0.4042 0.7500; neighbours 7 V at 2.50–3.54 Å, 8 Ir at 2.59–2.81 Å
V ×4 at 0.0000 0.8383 0.7500; neighbours 8 Ir at 2.56–2.70 Å, 7 V at 2.75–3.54 Å
Ir ×8 at 0.2219 0.1242 0.7500; neighbours 8 V at 2.56–2.81 Å, 5 Ir at 2.78–3.11 Å
Volume 27.3 Å³ per formula unit, formation energy -1.06 eV per formula unit

Li3Mn3CrO8
Space group C2/m (No. 12), 30 atoms in the conventional cell
Cell: a = 9.994 Å, b = 5.831 Å, c = 5.971 Å, β = 126.21 °
Li ×2 at 0.5000 0.5000 0.5000; neighbours 6 O at 2.13–2.24 Å
Li ×4 at 0.7500 0.7500 0.5000; neighbours 6 O at 2.03–2.26 Å
Mn ×2 at 0.5000 0.0000 0.0000; neighbours 6 O at 1.91–1.94 Å
Mn ×4 at 0.2500 0.7500 0.0000; neighbours 6 O at 1.93–2.15 Å
Cr ×2 at 0.0000 0.0000 0.0000; neighbours 6 O at 1.96–1.97 Å
O ×4 at 0.2362 0.5000 0.2507; neighbours 3 Mn at 1.91–2.15 Å, 3 Li at 2.03–2.13 Å
O ×4 at 0.7412 0.5000 0.2030; neighbours 2 Mn at 1.93 Å, 1 Cr at 1.96 Å, 2 Li at 2.26 Å
O ×8 at 0.9905 0.7460 0.2085; neighbours 2 Mn at 1.94 Å, 1 Cr at 1.97 Å, 2 Li at 2.10–2.24 Å
Volume 140.4 Å³ per formula unit, formation energy -32.17 eV per formula unit